CaO polymorphs (calculated, ±1.3 kJ/mol)

A) P1, 31.4 Å³ per formula unit, energy above the lowest 63.5 kJ/mol; a = 10.668 Å, b = 11.729 Å, c = 12.837 Å, α = 94.5 °, β = 100.4 °, γ = 94.2 °
   Ca: 4 to 6 O at 2.14–3.13 Å
   O: 4 to 6 Ca at 2.14–3.13 Å

B) Fm-3m, 27.5 Å³ per formula unit, energy above the lowest 0.0 kJ/mol; a = 4.790 Å
   Ca: 6 O at 2.39 Å
   O: 6 Ca at 2.39 Å

C) P1, 30.8 Å³ per formula unit, energy above the lowest 65.2 kJ/mol; a = 10.877 Å, b = 11.836 Å, c = 12.255 Å, α = 80.6 °, β = 81.8 °, γ = 87.9 °
   Ca: 4 to 6 O at 2.13–3.15 Å
   O: 4 to 6 Ca at 2.13–3.15 Å

D) P6_3/mmc, 32.7 Å³ per formula unit, energy above the lowest 22.1 kJ/mol; a = 3.982 Å, c = 4.761 Å
   Ca: 5 O at 2.30–2.38 Å
   O: 5 Ca at 2.30–2.38 Å

CaP2O6 polymorphs (±1.4 kcal/mol)

1) Cc, 113.7 Å³ per formula unit, energy above the lowest 3.0 kcal/mol; a = 13.639 Å, b = 19.892 Å, c = 6.728 Å, β = 94.6 °
   Ca: 7 O at 2.28–2.95 Å
   P: 4 O at 1.47–1.60 Å
   O: 1 to 2 P at 1.47–1.60 Å, 0 to 2 Ca at 2.28–2.95 Å

2) P2_1/c, 113.1 Å³ per formula unit, energy above the lowest 0.0 kcal/mol; a = 6.963 Å, b = 7.697 Å, c = 16.889 Å, β = 90.3 °
   Ca: 7 to 8 O at 2.33–2.70 Å
   P: 4 O at 1.48–1.59 Å
   O: 1 to 2 P at 1.48–1.59 Å, 0 to 2 Ca at 2.33–2.70 Å

CaP4Br12O4 polymorphs (±7 meV/atom)

1) P1, 613.5 Å³ per formula unit, energy above the lowest 6 meV/atom; a = 5.508 Å, b = 10.565 Å, c = 10.931 Å, α = 76.6 °, β = 89.3 °, γ = 82.6 °
   Ca: 2 O at 2.29–2.31 Å, 4 Br at 2.83–3.29 Å
   P: 1 O at 1.46–1.48 Å, 2 to 3 Br at 2.14–2.58 Å
   Br: 0 to 1 P at 2.14–2.58 Å, 0 to 2 Ca at 2.83–3.29 Å
   O: 1 P at 1.46–1.48 Å, 0 to 1 Ca at 2.29–2.31 Å
2) P1, 618.7 Å³ per formula unit, energy above the lowest 27 meV/atom; a = 5.424 Å, b = 10.609 Å, c = 10.890 Å, α = 96.5 °, β = 96.0 °, γ = 91.4 °
   Ca: 1 O at 2.26 Å, 5 Br at 2.79–3.16 Å
   P: 1 O at 1.46–1.48 Å, 2 to 3 Br at 2.13–2.51 Å
   Br: 0 to 1 P at 2.13–2.51 Å, 0 to 2 Ca at 2.79–3.16 Å
   O: 1 P at 1.46–1.48 Å, 0 to 1 Ca at 2.26 Å
3) P1, 621.0 Å³ per formula unit, energy above the lowest 27 meV/atom; a = 5.415 Å, b = 10.582 Å, c = 10.980 Å, α = 95.3 °, β = 97.2 °, γ = 91.7 °
   Ca: 1 O at 2.26 Å, 5 Br at 2.79–3.16 Å
   P: 1 O at 1.46–1.48 Å, 2 to 3 Br at 2.13–2.52 Å
   Br: 0 to 1 P at 2.13–2.52 Å, 0 to 2 Ca at 2.79–3.16 Å
   O: 1 P at 1.46–1.48 Å, 0 to 1 Ca at 2.26 Å
4) P1, 594.4 Å³ per formula unit, energy above the lowest 0 meV/atom; a = 6.935 Å, b = 8.885 Å, c = 9.780 Å, α = 87.1 °, β = 81.2 °, γ = 87.6 °
   Ca: 3 O at 2.31–2.38 Å, 4 Br at 2.83–3.73 Å
   P: 1 O at 1.46–1.49 Å, 2 to 3 Br at 2.14–2.45 Å
   Br: 0 to 1 P at 2.14–2.45 Å, 0 to 1 Ca at 2.83–3.73 Å
   O: 1 P at 1.46–1.49 Å, 0 to 1 Ca at 2.31–2.38 Å